Mixtures of solids and their lowest-energy products at 0 K (calculated)

6 MoCl6 + 8 Bi → 7 BiCl3 + BiMo6Cl15   -445 ± 18 kcal/mol
AgBr + SnBr2: no products of lower energy found